Lowest-energy products of mixtures of solids, 0 K (computed)

Y2Se3 + Al2Se3: no products of lower energy found
SnCl2 + 2 Co = CoCl2 + CoSn   -0.10 ± 0.1 eV
5 RuF3 + 3 Ta = 5 Ru + 3 TaF5   -26.84 ± 0.5 eV
Ho2Se3 + PdSe: no products of lower energy found
ZrTe2 + Li2Te: no products of lower energy found
Rb2Se + K2Se: no products of lower energy found
3 GeS2 + 4 Er = 3 Ge + 2 Er2S3   -19.99 ± 0.4 eV
ZrS2 + Nd2S3 = Nd2ZrS5   -0.52 ± 0.18 eV